# Mixtures of solids and their lowest-energy products at 0 K (calculated, from a machine-learned potential)

PdI2 + CaI2: no products of lower energy found
Er2Se3 + HfSe2: no products of lower energy found
PuO2 + Fe: no products of lower energy found
2 NbI5 + 5 Mn ⟶ 2 Nb + 5 MnI2   -748 ± 30 kJ/mol
OsO2 + 2 Ni ⟶ Os + 2 NiO   -190 ± 10 kJ/mol
Al2O3 + Fe: no products of lower energy found
HfO2 + Sc2O3: no products of lower energy found
Li2O + Tb2O3: no products of lower energy found
Sm2O3 + HgO ⟶ HgSm2O4   -35 ± 11 kJ/mol
2 PCl5 + 5 Ba ⟶ 2 P + 5 BaCl2   -3451 ± 30 kJ/mol